Relaxed crystal structure (computed, ±0.05 eV per atom)

Mg3Si4
Space group P1 (No. 1), 14 atoms in the conventional cell
Cell: a = 6.421 Å, b = 6.423 Å, c = 7.281 Å, α = 72.00 °, β = 67.01 °, γ = 84.70 °
Mg ×1 at 0.5110 0.8586 0.6142; neighbours 6 Si at 2.79–3.09 Å, 5 Mg at 3.03–3.51 Å
Mg ×1 at 0.7664 0.4695 0.4872; neighbours 5 Si at 2.71–2.91 Å, 4 Mg at 3.05–3.40 Å
Mg ×1 at 0.2495 0.5350 0.0839; neighbours 4 Si at 2.71–3.06 Å, 4 Mg at 3.26–3.50 Å
Mg ×1 at 0.7475 0.7359 0.0678; neighbours 7 Si at 2.65–2.97 Å, 5 Mg at 3.05–3.50 Å
Mg ×1 at 0.9717 0.9575 0.5968; neighbours 5 Si at 2.65–2.81 Å, 5 Mg at 3.03–3.51 Å
Mg ×1 at 0.1652 0.1507 0.8442; neighbours 5 Si at 2.61–3.06 Å, 3 Mg at 3.09–3.49 Å
Si ×1 at 0.3172 0.9638 0.2114; neighbours 4 Si at 2.39–2.49 Å, 3 Mg at 2.81–3.06 Å
Si ×1 at 0.7481 0.2516 0.2280; neighbours 3 Si at 2.42–2.46 Å, 3 Mg at 2.71–3.09 Å
Si ×1 at 0.5903 0.0942 0.8580; neighbours 2 Si at 2.41–2.46 Å, 5 Mg at 2.69–2.91 Å
Si ×1 at 0.7060 0.4297 0.8929; neighbours 3 Si at 2.46 Å, 3 Mg at 2.73–2.83 Å
Si ×1 at 0.9357 0.9047 0.2582; neighbours 2 Si at 2.39–2.42 Å, 5 Mg at 2.65–2.90 Å
Si ×1 at 0.3578 0.6040 0.4346; neighbours 3 Si at 2.36–2.57 Å, 4 Mg at 2.81–3.06 Å
Si ×1 at 0.3383 0.2223 0.3974; neighbours 3 Si at 2.43–2.57 Å, 4 Mg at 2.66–2.89 Å
Si ×1 at 0.0955 0.5691 0.7788; neighbours 2 Si at 2.36–2.46 Å, 5 Mg at 2.61–3.01 Å
Volume 131.4 Å³ per formula unit, formation energy 0.82 eV per formula unit